# Crystal structure (calculated, from a machine-learned potential, ±3 kJ/mol per atom)

BaInO3
Space group Pm-3m (No. 221), 5 atoms in the conventional cell
Cell: a = 4.223 Å
Ba ×1 at 0.5000 0.5000 0.5000; neighbours 12 O at 2.99 Å
In ×1 at 0.0000 0.0000 0.0000; neighbours 6 O at 2.11 Å
O ×3 at 0.0000 0.0000 0.5000; neighbours 2 In at 2.11 Å, 4 Ba at 2.99 Å
Volume 75.3 Å³ per formula unit, formation energy -965 kJ/mol